## Crystal structures (computed, ±5 kJ/mol per atom)

PrNi2As2
Space group P4/nmm (No. 129), 10 atoms in the conventional cell, origin choice 2
Cell: a = 4.188 Å, c = 9.363 Å
Pr ×2 at 0.7500 0.7500 0.2486; neighbours 9 Ni at 3.13–3.45 Å, 9 As at 3.15–3.54 Å, 4 Pr at 4.19 Å
Ni ×2 at 0.7500 0.2500 0.0000; neighbours 4 As at 2.42 Å, 4 Ni at 2.96 Å, 4 Pr at 3.13 Å
Ni ×2 at 0.7500 0.7500 0.6171; neighbours 5 As at 2.36 Å, 5 Pr at 3.22–3.45 Å
As ×2 at 0.7500 0.2500 0.5000; neighbours 4 Ni at 2.36 Å, 4 Pr at 3.15 Å
As ×2 at 0.7500 0.7500 0.8702; neighbours 5 Ni at 2.37–2.42 Å, 5 Pr at 3.16–3.54 Å
Volume 82.1 Å³ per formula unit, formation energy −464 kJ/mol

PrNiAs
Space group P6_3/mmc (No. 194), 12 atoms in the conventional cell
Cell: a = 4.115 Å, c = 15.853 Å
Pr ×2 at 0.0000 0.0000 0.7500; neighbours 6 Ni at 3.07 Å, 6 As at 3.11 Å, 8 Pr at 3.96–4.12 Å
Pr ×2 at 0.0000 0.0000 0.5000; neighbours 6 As at 3.07 Å, 6 Ni at 3.12 Å, 8 Pr at 3.96–4.12 Å
Ni ×4 at 0.6667 0.3333 0.6277; neighbours 3 As at 2.38 Å, 6 Pr at 3.07–3.12 Å
As ×4 at 0.6667 0.3333 0.1231; neighbours 3 Ni at 2.38 Å, 6 Pr at 3.07–3.11 Å
Volume 58.1 Å³ per formula unit, formation energy −348 kJ/mol

PrNiAs
Space group P-6m2 (No. 187), 3 atoms in the conventional cell
Cell: a = 4.105 Å, c = 3.995 Å
Pr ×1 at 0.3333 0.6667 0.0000; neighbours 6 As at 3.10 Å, 6 Ni at 3.10 Å, 8 Pr at 3.99–4.11 Å
Ni ×1 at 0.0000 0.0000 0.5000; neighbours 3 As at 2.37 Å, 6 Pr at 3.10 Å
As ×1 at 0.6667 0.3333 0.5000; neighbours 3 Ni at 2.37 Å, 6 Pr at 3.10 Å
Volume 58.3 Å³ per formula unit, formation energy −345 kJ/mol

## Crystal structures (±1.2 kcal/mol per atom)

### PrAs
Space group Fm-3m (No. 225), 8 atoms in the conventional cell
Cell: a = 6.001 Å
Pr ×4; neighbours 6 As at 3.00 Å, 12 Pr at 4.24 Å
As ×4; neighbours 6 Pr at 3.00 Å
Volume 54.0 Å³ per formula unit, formation energy -80 kcal/mol

---

### PrRu4As12
Space group Im-3 (No. 204), 34 atoms in the conventional cell
Cell: a = 8.474 Å
Pr ×2; neighbours 12 As at 3.22 Å, 8 Ru at 3.67 Å
As ×24; neighbours 2 Ru at 2.44 Å, 2 As at 2.53–2.55 Å, 1 Pr at 3.22 Å
Ru ×8; neighbours 6 As at 2.44 Å, 2 Pr at 3.67 Å
Volume 304.3 Å³ per formula unit, formation energy -213 kcal/mol

---

### PrSiAs3
Space group Pna2_1 (No. 33), 40 atoms in the conventional cell
Cell: a = 5.925 Å, b = 26.162 Å, c = 5.847 Å
Pr ×4; neighbours 9 As at 3.03–3.27 Å, 1 Si at 3.91 Å, 4 Pr at 4.15–4.17 Å
Pr ×4; neighbours 9 As at 3.01–3.23 Å, 2 Si at 3.82–3.85 Å, 4 Pr at 4.15–4.17 Å
Si ×4; neighbours 4 As at 2.31–2.35 Å, 2 Pr at 3.82–3.91 Å
Si ×4; neighbours 4 As at 2.31–2.36 Å, 1 Pr at 3.85 Å
As ×4; neighbours 1 Si at 2.31 Å, 4 Pr at 3.01–3.12 Å
As ×4; neighbours 1 Si at 2.31 Å, 4 Pr at 3.03–3.07 Å
As ×4; neighbours 2 As at 2.54 Å, 4 Pr at 3.07–3.27 Å
As ×4; neighbours 2 As at 2.54 Å, 4 Pr at 3.07–3.26 Å
As ×4; neighbours 3 Si at 2.34–2.36 Å, 1 Pr at 3.08 Å
As ×4; neighbours 3 Si at 2.33–2.36 Å, 1 Pr at 3.13 Å
Volume 113.3 Å³ per formula unit, formation energy -85 kcal/mol

## Polymorphs of PrAsSe (±7 meV/atom)

1) Pnma, 71.2 Å³ per formula unit, relative energy 0 meV/atom; a = 17.685 Å, b = 3.972 Å, c = 4.057 Å
   Pr (0.140, 0.750, 0.227): 5 Se at 2.95–3.06 Å, 4 As at 3.11–3.24 Å
   As (0.498, 0.250, 0.202): 2 As at 2.57 Å, 4 Pr at 3.11–3.24 Å
   Se (0.314, 0.750, 0.230): 5 Pr at 2.95–3.06 Å

2) P2_1/m, 71.2 Å³ per formula unit, relative energy 0 meV/atom; a = 4.057 Å, b = 3.971 Å, c = 8.841 Å, β = 91.0 °
   Pr (0.237, 0.750, 0.781): 5 Se at 2.94–3.06 Å, 4 As at 3.11–3.24 Å
   As (0.702, 0.750, 0.505): 2 As at 2.57 Å, 4 Pr at 3.11–3.24 Å
   Se (0.256, 0.750, 0.127): 5 Pr at 2.94–3.06 Å

## Polymorphs of PrNi2As2

a) P4/nmm, 82.1 Å³ per formula unit, energy above the lowest 0 meV/atom; a = 4.188 Å, c = 9.363 Å; origin choice 2
   Pr (0.750, 0.750, 0.249): 9 Ni at 3.13–3.45 Å, 9 As at 3.15–3.54 Å, 4 Pr at 4.19 Å
   Ni (0.750, 0.250, 0.000): 4 As at 2.42 Å, 4 Ni at 2.96 Å, 4 Pr at 3.13 Å
   Ni (0.750, 0.750, 0.617): 5 As at 2.36 Å, 5 Pr at 3.22–3.45 Å
   As (0.750, 0.250, 0.500): 4 Ni at 2.36 Å, 4 Pr at 3.15 Å
   As (0.750, 0.750, 0.870): 5 Ni at 2.37–2.42 Å, 5 Pr at 3.16–3.54 Å

b) I4/mmm, 82.2 Å³ per formula unit, energy above the lowest 21 meV/atom; a = 4.075 Å, c = 9.899 Å
   Pr (0.500, 0.500, 0.500): 10 As at 3.16–3.65 Å, 8 Ni at 3.21 Å, 4 Pr at 4.07 Å
   Ni (0.500, 0.000, 0.250): 4 As at 2.35 Å, 4 Ni at 2.88 Å, 4 Pr at 3.21 Å
   As (0.000, 0.000, 0.369): 4 Ni at 2.35 Å, 1 As at 2.59 Å, 5 Pr at 3.16–3.65 Å

## Crystal structure (±0.7 kcal/mol per atom)

### PrBS3
Space group Pna2_1 (No. 33), 20 atoms in the conventional cell
Cell: a = 7.528 Å, b = 5.964 Å, c = 8.825 Å
Pr ×4 at 0.8863 0.0703 0.4338; neighbours 9 S at 2.86–3.26 Å
B ×4 at 0.8545 0.5961 0.6045; neighbours 3 S at 1.80–1.82 Å
S ×4 at 0.8245 0.8387 0.7271; neighbours 1 B at 1.82 Å, 3 Pr at 2.89–2.97 Å
S ×4 at 0.2030 0.1371 0.6370; neighbours 1 B at 1.82 Å, 3 Pr at 2.86–3.01 Å
S ×4 at 0.0013 0.5972 0.4433; neighbours 1 B at 1.80 Å, 3 Pr at 2.95–3.26 Å
Volume 99.0 Å³ per formula unit, formation energy -173 kcal/mol

## Crystal structures (±1.2 kcal/mol per atom)

### PrB3
Space group P6_3/mmc (No. 194), 8 atoms in the conventional cell
Cell: a = 5.593 Å, c = 3.467 Å
Pr ×2 at 0.6667 0.3333 0.2500; neighbours 12 B at 2.80–2.86 Å, 8 Pr at 3.47–3.66 Å
B ×6 at 0.7866 0.8933 0.2500; neighbours 2 B at 1.79 Å, 4 Pr at 2.80–2.86 Å
Volume 47.0 Å³ per formula unit, formation energy -8 kcal/mol

---

### Pr2B5
Space group C2/c (No. 15), 56 atoms in the conventional cell
Cell: a = 15.118 Å, b = 7.241 Å, c = 7.274 Å, β = 109.30 °
Pr ×8 at 0.8831 0.9380 0.2790; neighbours 12 B at 2.70–3.19 Å, 9 Pr at 3.67–4.42 Å
Pr ×8 at 0.8825 0.4293 0.4036; neighbours 12 B at 2.68–2.98 Å, 9 Pr at 3.51–4.78 Å
B ×8 at 0.5423 0.7452 0.3529; neighbours 2 B at 1.61–1.68 Å, 6 Pr at 2.80–3.19 Å
B ×8 at 0.7506 0.3411 0.5917; neighbours 3 B at 1.75–1.87 Å, 6 Pr at 2.82–2.98 Å
B ×8 at 0.7488 0.7897 0.6716; neighbours 5 B at 1.76–1.83 Å, 4 Pr at 2.68–2.77 Å
B ×8 at 0.7498 0.9227 0.4603; neighbours 5 B at 1.75–1.82 Å, 4 Pr at 2.71–2.75 Å
B ×8 at 0.8401 0.7507 0.5612; neighbours 5 B at 1.68–1.83 Å, 4 Pr at 2.69–2.76 Å
Volume 93.9 Å³ per formula unit, formation energy -93 kcal/mol

---

### PrB12
Space group Fm-3m (No. 225), 52 atoms in the conventional cell
Cell: a = 7.531 Å
Pr ×4 at 0.0000 0.5000 0.0000; neighbours 24 B at 2.80 Å
B ×48 at 0.8313 0.0000 0.8313; neighbours 5 B at 1.73–1.80 Å, 2 Pr at 2.80 Å
Volume 106.8 Å³ per formula unit, formation energy -69 kcal/mol
Same arrangement of atoms: GdB12, UB12, NdB12, YB12

---

### PrPt3B
Space group P4mm (No. 99), 5 atoms in the conventional cell
Cell: a = 3.985 Å, c = 5.054 Å
Pr ×1 at 0.5000 0.5000 0.9813; neighbours 12 Pt at 2.88–3.29 Å, 4 B at 3.18 Å, 6 Pr at 3.98–5.05 Å
B ×1 at 0.0000 0.0000 0.6900; neighbours 5 Pt at 2.09–2.21 Å, 4 Pr at 3.18 Å
Pt ×2 at 0.5000 0.0000 0.4987; neighbours 2 B at 2.21 Å, 6 Pt at 2.82 Å, 4 Pr at 3.15–3.29 Å
Pt ×1 at 0.0000 0.0000 0.1037; neighbours 1 B at 2.09 Å, 4 Pt at 2.82 Å, 4 Pr at 2.88 Å
Volume 80.2 Å³ per formula unit, formation energy -98 kcal/mol

---

### PrRh3B
Space group Pm-3m (No. 221), 5 atoms in the conventional cell
Cell: a = 4.208 Å
Pr ×1 at 0.5000 0.5000 0.5000; neighbours 12 Rh at 2.98 Å, 6 Pr at 4.21 Å
B ×1 at 0.0000 0.0000 0.0000; neighbours 6 Rh at 2.10 Å
Rh ×3 at 0.5000 0.0000 0.0000; neighbours 2 B at 2.10 Å, 4 Pr at 2.98 Å, 8 Rh at 2.98 Å
Volume 74.5 Å³ per formula unit, formation energy -81 kcal/mol
Same arrangement of atoms: YbPd3B, HoRu3C, GdRh3B

---

### PrRu4B4
Space group I4_1/acd (No. 142), 72 atoms in the conventional cell, origin choice 2
Cell: a = 7.477 Å, c = 15.087 Å
Pr ×8 at 0.0000 0.2500 0.6250; neighbours 12 Ru at 2.93–3.21 Å, 12 B at 2.98–3.19 Å
B ×32 at 0.8332 0.3935 0.4565; neighbours 1 B at 1.81 Å, 5 Ru at 2.13–2.28 Å, 3 Pr at 2.98–3.19 Å
Ru ×32 at 0.8847 0.6036 0.5634; neighbours 5 B at 2.13–2.28 Å, 6 Ru at 2.71–3.13 Å, 3 Pr at 2.93–3.21 Å
Volume 105.4 Å³ per formula unit, formation energy -90 kcal/mol
Same arrangement of atoms: TmRu4B4, ErRh4B4, SmRu4B4, DyRu4B4

## Crystal structures (±0.05 eV per atom)

### PrCo4B4
Space group P4_2/n (No. 86), 18 atoms in the conventional cell, origin choice 2
Cell: a = 7.047 Å, c = 3.797 Å
Pr ×2 at 0.7500 0.7500 0.2500
Co ×8 at 0.1337 0.6095 0.3578
B ×8 at 0.5473 0.0873 0.1450
Volume 94.3 Å³ per formula unit, formation energy -3.93 eV per formula unit
Same arrangement of atoms: SmOs4B4, PrFe4B4, LaCo4B4

### Pr4Co3B6
Space group R-3m (No. 166), 39 atoms in the conventional cell
Cell: a = 5.319 Å, c = 22.582 Å
Pr ×6 at 0.6667 0.3333 0.0760
Pr ×6 at 0.3333 0.6667 0.2578
Co ×3 at 0.6667 0.3333 0.3333
Co ×6 at 0.6667 0.3333 0.2203
B ×18 at 0.6656 0.6667 0.1667
Volume 184.4 Å³ per formula unit, formation energy -4.95 eV per formula unit
Same arrangement of atoms: Gd4Co3B6, Tb4Fe3B6, Nd4Fe3B6, Sm4Co3B6

### Pr2Co7B3
Space group P6/mmm (No. 191), 24 atoms in the conventional cell
Cell: a = 5.135 Å, c = 12.641 Å
Pr ×2 at 0.0000 0.0000 0.7395
Pr ×1 at 0.0000 0.0000 0.5000
Pr ×1 at 0.0000 0.0000 0.0000
Co ×6 at 0.5000 0.0000 0.1571
Co ×6 at 0.0000 0.5000 0.3853
Co ×2 at 0.6667 0.3333 0.0000
B ×4 at 0.6667 0.3333 0.7307
B ×2 at 0.3333 0.6667 0.5000
Volume 144.3 Å³ per formula unit, formation energy -3.69 eV per formula unit
Same arrangement of atoms: Dy2Co7B3, Tm2Co7B3, Ho2Co7B3, Nd2Co7B3

### Pr3Co11B4
Space group P6/mmm (No. 191), 18 atoms in the conventional cell
Cell: a = 5.127 Å, c = 9.713 Å
Pr ×2 at 0.0000 0.0000 0.6585
Pr ×1 at 0.0000 0.0000 0.0000
Co ×3 at 0.5000 0.0000 0.5000
Co ×6 at 0.0000 0.5000 0.2043
Co ×2 at 0.6667 0.3333 0.0000
B ×4 at 0.6667 0.3333 0.6499
Volume 221.1 Å³ per formula unit, formation energy -5.07 eV per formula unit
Same arrangement of atoms: Lu3Co11B4, Ho3Co11B4, Tb3Co11B4, Tm3Co11B4